Crystal structures (computed, ±5 kJ/mol per atom)

CaCr2S4
Space group Imma (No. 74), 28 atoms in the conventional cell
Cell: a = 7.210 Å, b = 7.341 Å, c = 10.121 Å
Ca ×4 at 0.5000 0.5000 0.0000; neighbours 6 S at 2.68–2.72 Å
Cr ×4 at 0.2500 0.7500 0.7500; neighbours 6 S at 2.45 Å
Cr ×4 at 0.0000 0.5000 0.0000; neighbours 6 S at 2.40–2.43 Å
S ×8 at 0.0000 0.9746 0.7641; neighbours 3 Cr at 2.40–2.45 Å, 1 Ca at 2.68 Å
S ×8 at 0.2214 0.7500 0.9915; neighbours 3 Cr at 2.43–2.45 Å, 2 Ca at 2.72 Å
Volume 133.9 Å³ per formula unit, formation energy -875 kJ/mol

Ba2Cu4YO8
Space group Cmmm (No. 65), 30 atoms in the conventional cell
Cell: a = 3.849 Å, b = 27.097 Å, c = 3.829 Å
Ba ×4 at 0.5000 0.1345 0.0000; neighbours 10 O at 2.73–2.96 Å
Y ×2 at 0.5000 0.0000 0.0000; neighbours 8 O at 2.38 Å
Cu ×4 at 0.0000 0.0612 0.5000; neighbours 5 O at 1.93–2.29 Å
Cu ×4 at 0.0000 0.2129 0.5000; neighbours 4 O at 1.83–1.93 Å
O ×4 at 0.0000 0.1455 0.5000; neighbours 2 Cu at 1.83–2.29 Å, 4 Ba at 2.73 Å
O ×4 at 0.5000 0.0523 0.5000; neighbours 2 Cu at 1.94 Å, 2 Y at 2.38 Å, 2 Ba at 2.94 Å
O ×4 at 0.0000 0.0524 0.0000; neighbours 2 Cu at 1.93 Å, 2 Y at 2.39 Å, 2 Ba at 2.94 Å
O ×4 at 0.5000 0.2180 0.5000; neighbours 3 Cu at 1.87–1.93 Å, 2 Ba at 2.96 Å
Volume 199.6 Å³ per formula unit, formation energy -2819 kJ/mol

NpF5
Space group I4/m (No. 87), 12 atoms in the conventional cell
Cell: a = 6.503 Å, c = 4.448 Å
Np ×2 at 0.0000 0.0000 0.0000; neighbours 6 F at 1.99–2.22 Å
F ×8 at 0.6088 0.7867 0.5000; neighbours 1 Np at 1.99 Å
F ×2 at 0.0000 0.0000 0.5000; neighbours 2 Np at 2.22 Å
Volume 94.0 Å³ per formula unit, formation energy -1950 kJ/mol
Same arrangement of atoms: UF5, BiF5

CH3Cl
Space group Cmc2_1 (No. 36), 20 atoms in the conventional cell
Cell: a = 6.257 Å, b = 4.944 Å, c = 7.369 Å
H ×4 at 0.5000 0.9266 0.8611; neighbours 1 C at 1.08 Å
H ×8 at 0.3568 0.1530 0.0060; neighbours 1 C at 1.09 Å
C ×4 at 0.5000 0.1241 0.9251; neighbours 3 H at 1.08 Å, 1 Cl at 1.79 Å
Cl ×4 at 0.5000 0.3745 0.7496; neighbours 1 C at 1.79 Å
Volume 57.0 Å³ per formula unit, formation energy -151 kJ/mol

SrMg
Space group Cmmm (No. 65), 12 atoms in the conventional cell
Cell: a = 4.166 Å, b = 17.860 Å, c = 5.904 Å
Sr ×4 at 0.5000 0.8430 0.0000; neighbours 8 Mg at 3.49–4.11 Å, 6 Sr at 3.92–4.17 Å
Sr ×2 at 0.5000 0.0000 0.5000; neighbours 8 Mg at 3.61–3.87 Å, 6 Sr at 4.07–4.17 Å
Mg ×2 at 0.0000 0.0000 0.0000; neighbours 8 Sr at 3.49–3.61 Å
Mg ×4 at 0.0000 0.1826 0.5000; neighbours 2 Mg at 3.18 Å, 8 Sr at 3.64–4.11 Å
Volume 73.2 Å³ per formula unit, formation energy -4 kJ/mol

TbCl
Space group R-3m (No. 166), 12 atoms in the conventional cell
Cell: a = 3.722 Å, c = 27.718 Å
Tb ×6 at 0.3333 0.6667 0.7829; neighbours 3 Cl at 2.77 Å
Cl ×6 at 0.6667 0.3333 0.9466; neighbours 3 Tb at 2.77 Å
Volume 55.4 Å³ per formula unit, formation energy -325 kJ/mol
Same arrangement of atoms: LaBr, LaCl, TbBr, ScCl